Crystal structures (calculated, machine-learned potential, ±0.05 eV per atom)

LiNiPO4
Space group P6_5 (No. 170), 168 atoms in the conventional cell
Cell: a = 9.888 Å, c = 21.644 Å
Li ×6 at 0.9605 0.9119 0.6385; neighbours 3 O at 1.82–2.00 Å
Li ×6 at 0.5145 0.4619 0.0795; neighbours 5 O at 1.96–2.41 Å
Li ×6 at 0.6724 0.5044 0.4039; neighbours 4 O at 1.89–2.07 Å
Li ×6 at 0.4186 0.3459 0.7431; neighbours 4 O at 1.98–2.15 Å
Ni ×6 at 0.6996 0.5975 0.8334; neighbours 5 O at 1.94–2.21 Å
Ni ×6 at 0.8836 0.7776 0.1853; neighbours 5 O at 1.96–2.28 Å
Ni ×6 at 0.8159 0.5976 0.5475; neighbours 5 O at 1.99–2.07 Å
Ni ×6 at 0.6577 0.3829 0.9752; neighbours 5 O at 1.93–2.05 Å
P ×6 at 0.7445 0.6790 0.9830; neighbours 4 O at 1.51–1.56 Å
P ×6 at 0.7633 0.6028 0.6837; neighbours 4 O at 1.53–1.55 Å
P ×6 at 0.9215 0.7134 0.3049; neighbours 4 O at 1.53–1.57 Å
P ×6 at 0.6747 0.4370 0.1716; neighbours 4 O at 1.51–1.54 Å
O ×6 at 0.6094 0.7087 0.9895; neighbours 1 P at 1.51 Å, 1 Ni at 1.94 Å
O ×6 at 0.9028 0.8316 0.9822; neighbours 1 P at 1.54 Å, 1 Li at 1.88 Å, 1 Ni at 1.97 Å
O ×6 at 0.6679 0.6292 0.7343; neighbours 1 P at 1.55 Å, 2 Ni at 2.00–2.21 Å
O ×6 at 0.9300 0.7415 0.6822; neighbours 1 P at 1.53 Å, 1 Li at 1.82 Å, 1 Ni at 1.97 Å
O ×6 at 0.0450 0.8482 0.3449; neighbours 1 P at 1.55 Å, 1 Li at 2.00 Å, 1 Ni at 2.05 Å
O ×6 at 0.8016 0.7643 0.2845; neighbours 1 P at 1.57 Å, 2 Ni at 2.03–2.28 Å, 1 Li at 2.09 Å
O ×6 at 0.6883 0.5920 0.6199; neighbours 1 P at 1.55 Å, 1 Ni at 1.99 Å, 1 Li at 2.00 Å
O ×6 at 0.7163 0.5738 0.9253; neighbours 1 P at 1.56 Å, 2 Ni at 1.99–2.02 Å
O ×6 at 0.9894 0.6990 0.2434; neighbours 1 P at 1.53 Å, 1 Li at 1.92 Å, 1 Ni at 2.02 Å
O ×6 at 0.5486 0.3758 0.8168; neighbours 1 P at 1.51 Å, 1 Ni at 1.97 Å, 1 Li at 1.98 Å
O ×6 at 0.6803 0.5948 0.1665; neighbours 1 P at 1.54 Å, 1 Ni at 1.96 Å, 2 Li at 2.15–2.41 Å
O ×6 at 0.7399 0.5680 0.0353; neighbours 1 P at 1.56 Å, 2 Li at 2.00–2.16 Å, 1 Ni at 2.05 Å
O ×6 at 0.7818 0.4677 0.4681; neighbours 1 P at 1.54 Å, 2 Li at 1.90–1.96 Å, 1 Ni at 2.07 Å
O ×6 at 0.7657 0.4519 0.6957; neighbours 1 P at 1.53 Å, 1 Li at 1.89 Å, 1 Ni at 2.00 Å
O ×6 at 0.8530 0.5615 0.3418; neighbours 1 P at 1.53 Å, 1 Ni at 2.02 Å, 2 Li at 2.07–2.12 Å
O ×6 at 0.6274 0.3782 0.2383; neighbours 1 P at 1.54 Å, 2 Ni at 1.93–2.05 Å
Volume 76.4 Å³ per formula unit, formation energy -15.58 eV per formula unit

---

NdRu4P12
Space group Im-3 (No. 204), 34 atoms in the conventional cell
Cell: a = 8.023 Å
Nd ×2 at 0.0000 0.0000 0.0000; neighbours 12 P at 3.09 Å, 8 Ru at 3.47 Å
P ×24 at 0.1434 0.6422 0.0000; neighbours 2 P at 2.28–2.30 Å, 2 Ru at 2.35 Å, 1 Nd at 3.09 Å
Ru ×8 at 0.2500 0.7500 0.2500; neighbours 6 P at 2.35 Å, 2 Nd at 3.47 Å
Volume 258.2 Å³ per formula unit, formation energy -12.26 eV per formula unit

---

Ba6Nd2YMo3O18
Space group C2/m (No. 12), 60 atoms in the conventional cell
Cell: a = 18.733 Å, b = 8.552 Å, c = 5.930 Å, β = 108.09 °
Ba ×8 at 0.1659 0.7468 0.6608; neighbours 12 O at 2.77–3.29 Å
Ba ×4 at 0.0000 0.2558 0.0000; neighbours 12 O at 2.78–3.32 Å
Nd ×4 at 0.1650 0.0000 0.1662; neighbours 6 O at 2.24–2.37 Å
Y ×2 at 0.0000 0.5000 0.5000; neighbours 6 O at 2.20–2.28 Å
Mo ×2 at 0.0000 0.0000 0.5000; neighbours 6 O at 1.91–2.03 Å
Mo ×4 at 0.3344 0.0000 0.8379; neighbours 6 O at 1.90–2.00 Å
O ×8 at 0.1658 0.7337 0.1605; neighbours 1 Mo at 2.00 Å, 1 Nd at 2.28 Å, 4 Ba at 2.95–3.00 Å
O ×4 at 0.0000 0.2375 0.5000; neighbours 1 Mo at 2.03 Å, 1 Y at 2.24 Å, 4 Ba at 2.96 Å
O ×4 at 0.2537 0.5000 0.4573; neighbours 1 Mo at 2.00 Å, 1 Nd at 2.28 Å, 4 Ba at 2.85–3.14 Å
O ×4 at 0.4225 0.0000 0.1347; neighbours 1 Mo at 2.00 Å, 1 Y at 2.20 Å, 4 Ba at 2.80–3.15 Å
O ×4 at 0.0895 0.0000 0.7640; neighbours 1 Mo at 1.91 Å, 1 Nd at 2.37 Å, 4 Ba at 2.77–3.32 Å
O ×4 at 0.0621 0.0000 0.2819; neighbours 1 Mo at 1.99 Å, 1 Nd at 2.24 Å, 4 Ba at 2.78–3.29 Å
O ×4 at 0.2304 0.5000 0.9714; neighbours 1 Mo at 1.90 Å, 1 Nd at 2.34 Å, 4 Ba at 2.82–3.25 Å
O ×4 at 0.4015 0.0000 0.6482; neighbours 1 Mo at 1.93 Å, 1 Y at 2.28 Å, 4 Ba at 2.82–3.12 Å
Volume 451.5 Å³ per formula unit, formation energy -91.17 eV per formula unit

---

BaSr2I6
Space group Pbcn (No. 60), 36 atoms in the conventional cell
Cell: a = 7.477 Å, b = 27.598 Å, c = 8.306 Å
Ba ×4 at 0.0000 0.1152 0.7500; neighbours 6 I at 3.39–3.42 Å
Sr ×4 at 0.0000 0.4493 0.7500; neighbours 6 I at 3.24–3.27 Å
Sr ×4 at 0.0000 0.2174 0.2500; neighbours 6 I at 3.25–3.27 Å
I ×8 at 0.2456 0.4698 0.0647; neighbours 2 Sr at 3.24–3.27 Å, 1 Ba at 3.39 Å
I ×8 at 0.2482 0.2970 0.0677; neighbours 2 Sr at 3.25 Å, 1 Ba at 3.42 Å
I ×8 at 0.2523 0.1340 0.0860; neighbours 2 Sr at 3.25–3.27 Å, 1 Ba at 3.41 Å
Volume 428.5 Å³ per formula unit, formation energy -17.63 eV per formula unit

---

Li4V11O22
Space group P1 (No. 1), 37 atoms in the conventional cell
Cell: a = 4.973 Å, b = 8.844 Å, c = 9.699 Å, α = 113.38 °, β = 92.03 °, γ = 96.90 °
Li ×1 at 0.0049 0.9926 0.9926; neighbours 6 O at 1.99–2.25 Å
Li ×1 at 0.8993 0.6082 0.8048; neighbours 6 O at 2.02–2.38 Å
Li ×1 at 0.6973 0.9178 0.4575; neighbours 6 O at 1.98–2.26 Å
Li ×1 at 0.0993 0.3505 0.1768; neighbours 6 O at 2.05–2.26 Å
V ×1 at 0.1025 0.8703 0.6667; neighbours 6 O at 1.78–2.03 Å, 2 V at 2.84 Å
V ×1 at 0.7165 0.4069 0.9738; neighbours 6 O at 1.78–2.02 Å, 1 V at 2.84 Å
V ×1 at 0.1790 0.2304 0.8371; neighbours 6 O at 1.76–2.12 Å
V ×1 at 0.5402 0.6792 0.6016; neighbours 6 O at 1.93–2.06 Å, 2 V at 2.83–2.85 Å
V ×1 at 0.3902 0.9619 0.2089; neighbours 6 O at 1.71–2.16 Å
V ×1 at 0.6325 0.0435 0.7869; neighbours 6 O at 1.93–2.07 Å, 1 V at 2.84 Å
V ×1 at 0.9922 0.5142 0.4934; neighbours 6 O at 1.83–2.21 Å, 2 V at 2.83 Å
V ×1 at 0.4735 0.3126 0.4091; neighbours 6 O at 1.93–2.06 Å, 3 V at 2.77–2.84 Å
V ×1 at 0.8292 0.7647 0.1495; neighbours 6 O at 1.84–2.16 Å, 1 V at 2.84 Å
V ×1 at 0.2775 0.5959 0.0377; neighbours 6 O at 1.93–2.05 Å, 2 V at 2.84 Å
V ×1 at 0.9418 0.1516 0.3516; neighbours 6 O at 1.71–2.35 Å, 2 V at 2.77–2.83 Å
O ×1 at 0.6243 0.6083 0.9561; neighbours 3 V at 1.93–1.98 Å, 1 Li at 2.04 Å
O ×1 at 0.7762 0.8451 0.7803; neighbours 3 V at 1.95–2.03 Å, 2 Li at 2.14–2.35 Å
O ×1 at 0.0390 0.4345 0.8625; neighbours 3 V at 1.94–2.01 Å, 1 Li at 2.02 Å
O ×1 at 0.4139 0.8844 0.5851; neighbours 3 V at 1.78–2.07 Å, 1 Li at 1.98 Å
O ×1 at 0.1950 0.6686 0.6848; neighbours 3 V at 1.93–1.97 Å, 1 Li at 2.06 Å
O ×1 at 0.8816 0.2135 0.9651; neighbours 3 V at 1.96–2.03 Å, 2 Li at 2.10–2.23 Å
O ×1 at 0.0319 0.9367 0.3218; neighbours 3 V at 1.90–2.16 Å, 1 Li at 2.19 Å
O ×1 at 0.5055 0.2512 0.7760; neighbours 3 V at 1.76–2.05 Å
O ×1 at 0.8611 0.7073 0.4934; neighbours 3 V at 1.90–1.98 Å, 1 Li at 2.26 Å
O ×1 at 0.2805 0.0299 0.8616; neighbours 3 V at 1.93–2.00 Å, 1 Li at 1.99 Å
O ×1 at 0.6986 0.4811 0.5975; neighbours 3 V at 1.86–2.03 Å, 1 Li at 2.02 Å
O ×1 at 0.3163 0.5080 0.4082; neighbours 3 V at 1.83–2.06 Å, 1 Li at 2.26 Å
O ×1 at 0.1263 0.2930 0.5122; neighbours 3 V at 1.71–2.21 Å
O ×1 at 0.6843 0.9746 0.1248; neighbours 3 V at 1.71–2.35 Å, 1 Li at 2.11 Å
O ×1 at 0.5006 0.7630 0.2303; neighbours 3 V at 1.84–2.04 Å, 1 Li at 2.20 Å
O ×1 at 0.1259 0.8015 0.0407; neighbours 3 V at 1.91–2.04 Å, 2 Li at 2.07–2.38 Å
O ×1 at 0.9455 0.0647 0.6706; neighbours 3 V at 1.92–1.99 Å, 1 Li at 2.19 Å
O ×1 at 0.8006 0.3331 0.3123; neighbours 3 V at 1.93–1.99 Å, 1 Li at 2.05 Å
O ×1 at 0.5816 0.1047 0.4066; neighbours 3 V at 1.93–1.97 Å, 1 Li at 2.04 Å
O ×1 at 0.9545 0.5676 0.1466; neighbours 3 V at 1.91–2.00 Å, 1 Li at 2.25 Å
O ×1 at 0.2254 0.1544 0.2197; neighbours 3 V at 1.94–2.06 Å, 2 Li at 2.10–2.25 Å
O ×1 at 0.3984 0.3864 0.0475; neighbours 3 V at 1.78–2.12 Å, 1 Li at 2.05 Å
Volume 387.1 Å³ per formula unit, formation energy -90.03 eV per formula unit

---

MgSi8O16
Space group Pmmm (No. 47), 25 atoms in the conventional cell
Cell: a = 7.113 Å, b = 7.149 Å, c = 8.739 Å
Mg ×1 at 0.5000 0.0000 0.0000
Si ×4 at 0.0000 0.2148 0.3173; neighbours 4 O at 1.60 Å
Si ×4 at 0.7181 0.5000 0.8180; neighbours 4 O at 1.60 Å
O ×8 at 0.1853 0.3156 0.2519; neighbours 2 Si at 1.61 Å
O ×2 at 0.0000 0.2286 0.5000; neighbours 2 Si at 1.60 Å
O ×2 at 0.7446 0.5000 0.0000; neighbours 2 Si at 1.60 Å
O ×2 at 0.0000 0.0000 0.2646; neighbours 2 Si at 1.60 Å
O ×2 at 0.5000 0.5000 0.7731; neighbours 2 Si at 1.60 Å
Volume 444.4 Å³ per formula unit, formation energy -74.25 eV per formula unit

---

ZnCo3O7
Space group Pc (No. 7), 88 atoms in the conventional cell
Cell: a = 6.091 Å, b = 13.589 Å, c = 11.031 Å, β = 106.31 °
Zn ×2 at 0.1452 0.2695 0.7378; neighbours 5 O at 2.03–2.21 Å
Zn ×2 at 0.2754 0.6128 0.0169; neighbours 5 O at 2.05–2.27 Å
Zn ×2 at 0.7209 0.1356 0.6119; neighbours 5 O at 1.95–2.12 Å
Zn ×2 at 0.9077 0.2610 0.2721; neighbours 4 O at 2.05–2.10 Å
Co ×2 at 0.7832 0.6361 0.0028; neighbours 4 O at 1.73–1.91 Å
Co ×2 at 0.3655 0.7787 0.6361; neighbours 6 O at 1.76–1.95 Å, 1 Co at 2.42 Å
Co ×2 at 0.6472 0.7125 0.3437; neighbours 6 O at 1.80–1.96 Å, 1 Co at 2.52 Å
Co ×2 at 0.4874 0.4593 0.8263; neighbours 6 O at 1.72–2.25 Å, 1 Co at 2.52 Å
Co ×2 at 0.5046 0.9460 0.6649; neighbours 6 O at 1.74–2.15 Å, 1 Co at 2.42 Å
Co ×2 at 0.9790 0.8504 0.4412; neighbours 6 O at 1.78–1.96 Å
Co ×2 at 0.0348 0.3553 0.0382; neighbours 6 O at 1.79–1.92 Å
Co ×2 at 0.1803 0.1223 0.5059; neighbours 4 O at 1.75–1.88 Å
Co ×2 at 0.5483 0.4233 0.0779; neighbours 6 O at 1.78–1.95 Å
Co ×2 at 0.4678 0.9223 0.4081; neighbours 6 O at 1.77–2.18 Å
Co ×2 at 0.9319 0.5036 0.2623; neighbours 6 O at 1.75–2.09 Å
Co ×2 at 0.0807 0.0206 0.2373; neighbours 6 O at 1.79–2.01 Å
O ×2 at 0.6537 0.7496 0.0020; neighbours 1 Co at 1.73 Å, 1 Zn at 1.95 Å
O ×2 at 0.1696 0.2448 0.5518; neighbours 1 Co at 1.75 Å, 2 Zn at 2.11–2.12 Å
O ×2 at 0.9584 0.6158 0.8856; neighbours 2 Co at 1.91–2.09 Å, 2 Zn at 2.06 Å
O ×2 at 0.0316 0.0797 0.6133; neighbours 2 Co at 1.78–1.89 Å, 1 Zn at 2.03 Å
O ×2 at 0.9551 0.6108 0.1631; neighbours 2 Co at 1.82–1.85 Å, 1 Zn at 2.03 Å
O ×2 at 0.0731 0.1319 0.3384; neighbours 2 Co at 1.78–1.89 Å, 1 Zn at 2.05 Å
O ×2 at 0.7648 0.0576 0.9260; neighbours 2 Co at 1.78 Å
O ×2 at 0.2454 0.5498 0.5548; neighbours 2 Co at 1.79–1.83 Å, 1 Zn at 2.27 Å
O ×2 at 0.1600 0.1087 0.1097; neighbours 4 Co at 1.95–2.15 Å
O ×2 at 0.8495 0.5975 0.3783; neighbours 4 Co at 1.92–2.25 Å
O ×2 at 0.1465 0.0690 0.8744; neighbours 3 Co at 1.79–1.89 Å
O ×2 at 0.4405 0.1897 0.8143; neighbours 2 Co at 1.80–1.82 Å, 1 Zn at 2.07 Å
O ×2 at 0.8671 0.5757 0.6176; neighbours 3 Co at 1.79–1.87 Å
O ×2 at 0.8528 0.2114 0.7805; neighbours 2 Co at 1.90–1.92 Å, 2 Zn at 2.08–2.12 Å
O ×2 at 0.1658 0.7055 0.6909; neighbours 2 Co at 1.80–1.85 Å, 1 Zn at 2.07 Å
O ×2 at 0.8235 0.2475 0.9986; neighbours 3 Co at 1.83–1.92 Å
O ×2 at 0.1902 0.7418 0.4738; neighbours 3 Co at 1.88–1.92 Å
O ×2 at 0.4309 0.6422 0.2087; neighbours 2 Co at 1.86–1.94 Å, 2 Zn at 2.10–2.21 Å
O ×2 at 0.5618 0.1622 0.2681; neighbours 2 Co at 1.79–1.83 Å
O ×2 at 0.6281 0.4803 0.2290; neighbours 3 Co at 1.75–1.81 Å
O ×2 at 0.3826 0.9982 0.2724; neighbours 3 Co at 1.74–1.79 Å
O ×2 at 0.5465 0.4578 0.4792; neighbours 3 Co at 1.89–1.98 Å, 1 Zn at 2.05 Å
O ×2 at 0.4431 0.9564 0.0322; neighbours 3 Co at 1.88–2.18 Å, 1 Zn at 2.09 Å
O ×2 at 0.2268 0.4820 0.2948; neighbours 2 Co at 1.72–1.75 Å
O ×2 at 0.7753 0.9984 0.2142; neighbours 2 Co at 1.76–1.83 Å, 1 Zn at 2.12 Å
O ×2 at 0.4681 0.6403 0.4255; neighbours 3 Co at 1.76–1.88 Å
O ×2 at 0.5445 0.1438 0.0556; neighbours 3 Co at 1.78–1.91 Å
O ×2 at 0.5850 0.3101 0.1638; neighbours 2 Co at 1.76–1.79 Å, 1 Zn at 2.10 Å
Volume 109.5 Å³ per formula unit, formation energy -10.18 eV per formula unit

---

SrNi2Te3Cl2O8
Space group P2_1/c (No. 14), 64 atoms in the conventional cell
Cell: a = 6.619 Å, b = 8.859 Å, c = 19.223 Å, β = 108.91 °
Sr ×4 at 0.4826 0.9182 0.2221; neighbours 9 O at 2.45–3.11 Å
Ni ×4 at 0.9185 0.7518 0.8186; neighbours 5 O at 2.03–2.16 Å, 1 Cl at 2.38 Å
Ni ×4 at 0.1844 0.4610 0.8209; neighbours 5 O at 2.05–2.12 Å, 1 Cl at 2.38 Å
Te ×4 at 0.9027 0.8943 0.1347; neighbours 4 O at 1.88–2.14 Å
Te ×4 at 0.2009 0.5720 0.1059; neighbours 3 O at 1.87–1.89 Å
Te ×4 at 0.5384 0.2718 0.6154; neighbours 3 O at 1.86–1.89 Å
Cl ×4 at 0.2655 0.4062 0.9480; neighbours 1 Ni at 2.38 Å
Cl ×4 at 0.9557 0.2949 0.5523; neighbours 1 Ni at 2.38 Å
O ×4 at 0.3738 0.5239 0.3712; neighbours 2 Te at 1.89–2.13 Å, 1 Sr at 2.47 Å
O ×4 at 0.5123 0.4627 0.8409; neighbours 1 Te at 1.87 Å, 1 Ni at 2.08 Å, 1 Sr at 2.47 Å
O ×4 at 0.1185 0.0213 0.6807; neighbours 1 Te at 1.89 Å, 2 Ni at 2.06 Å, 1 Sr at 2.75 Å
O ×4 at 0.6025 0.7090 0.3149; neighbours 1 Te at 1.87 Å, 1 Ni at 2.10 Å, 2 Sr at 2.52–2.68 Å
O ×4 at 0.8220 0.7314 0.7003; neighbours 1 Te at 1.88 Å, 2 Ni at 2.07–2.16 Å, 1 Sr at 2.75 Å
O ×4 at 0.7856 0.3094 0.1813; neighbours 1 Te at 1.86 Å, 2 Ni at 2.03 Å, 1 Sr at 3.11 Å
O ×4 at 0.9128 0.9773 0.7951; neighbours 1 Te at 1.88 Å, 2 Ni at 2.05–2.12 Å, 1 Sr at 2.69 Å
O ×4 at 0.8151 0.2678 0.3568; neighbours 2 Te at 1.89–2.14 Å, 1 Sr at 2.45 Å
Volume 266.6 Å³ per formula unit, formation energy -24.45 eV per formula unit